Mg3Cd polymorphs (calculated, machine-learned potential, ±7 meV/atom)

A) Pmm2, 86.6 Å³ per formula unit, relative energy 20 meV/atom; a = 3.204 Å, b = 5.041 Å, c = 5.362 Å
   Mg (0.500, 0.000, 0.671): 4 Cd at 3.11–3.14 Å, 8 Mg at 3.11–3.20 Å
   Mg (0.500, 0.500, 0.329): 8 Mg at 3.10–3.20 Å, 4 Cd at 3.11 Å
   Mg (0.000, 0.500, 0.833): 2 Cd at 3.09 Å, 10 Mg at 3.10–3.20 Å
   Cd (0.000, 0.000, 0.167): 10 Mg at 3.09–3.14 Å, 2 Cd at 3.20 Å
B) Pm-3m, 86.5 Å³ per formula unit, relative energy 19 meV/atom; a = 4.423 Å
   Mg (0.500, 0.500, 0.000): 8 Mg at 3.13 Å, 4 Cd at 3.13 Å
   Cd (0.000, 0.000, 0.000): 12 Mg at 3.13 Å
C) P-6m2, 88.0 Å³ per formula unit, relative energy 38 meV/atom; a = 3.183 Å, c = 10.026 Å
   Mg (0.000, 0.000, 0.000): 12 Mg at 3.18 Å
   Mg (0.333, 0.667, 0.742): 3 Cd at 3.04 Å, 9 Mg at 3.18 Å
   Cd (0.000, 0.000, 0.500): 6 Mg at 3.04 Å, 6 Cd at 3.18 Å
D) P6_3/mmc, 85.7 Å³ per formula unit, relative energy 0 meV/atom; a = 6.260 Å, c = 5.051 Å
   Mg (0.169, 0.337, 0.750): 4 Cd at 3.09–3.13 Å, 8 Mg at 3.09–3.17 Å
   Cd (0.667, 0.333, 0.750): 12 Mg at 3.09–3.13 Å